# Relaxed crystal structures (computed, ±0.7 kcal/mol per atom)

### MgMn6O10F2
Space group P1 (No. 1), 19 atoms in the conventional cell
Cell: a = 2.893 Å, b = 4.921 Å, c = 13.655 Å, α = 84.05 °, β = 89.27 °, γ = 88.94 °
Mg ×1 at 0.9884 0.5921 0.3193; neighbours 2 F at 1.92 Å, 4 O at 1.96–2.10 Å
Mn ×1 at 0.0035 0.9397 0.9844; neighbours 6 O at 1.87–1.98 Å
Mn ×1 at 0.0082 0.0922 0.3715; neighbours 4 O at 1.95–2.21 Å, 2 F at 2.29–2.42 Å
Mn ×1 at 0.9969 0.9837 0.6692; neighbours 4 O at 1.82–2.05 Å, 2 F at 1.95–2.12 Å
Mn ×1 at 0.5019 0.4146 0.1309; neighbours 5 O at 1.89–2.08 Å
Mn ×1 at 0.4765 0.5439 0.5192; neighbours 6 O at 1.87–1.96 Å
Mn ×1 at 0.5129 0.4947 0.8392; neighbours 5 O at 1.86–1.91 Å, 1 F at 2.17 Å
O ×1 at 0.4698 0.8226 0.6057; neighbours 3 Mn at 1.82–1.98 Å
O ×1 at 0.5086 0.7934 0.9126; neighbours 3 Mn at 1.86–1.94 Å
O ×1 at 0.0015 0.6095 0.0674; neighbours 3 Mn at 1.88–1.90 Å
O ×1 at 0.0101 0.6570 0.7659; neighbours 3 Mn at 1.88–1.97 Å
O ×1 at 0.9777 0.7421 0.4526; neighbours 3 Mn at 1.91–1.95 Å, 1 Mg at 2.03 Å
O ×1 at 0.9987 0.3222 0.2237; neighbours 3 Mn at 1.94–2.21 Å, 1 Mg at 1.96 Å
O ×1 at 0.9869 0.3347 0.5747; neighbours 3 Mn at 1.87–2.05 Å
O ×1 at 0.0110 0.2915 0.8998; neighbours 3 Mn at 1.89–1.98 Å
O ×1 at 0.4968 0.0745 0.0526; neighbours 3 Mn at 1.87–2.08 Å
O ×1 at 0.4947 0.3574 0.3995; neighbours 3 Mn at 1.96–2.02 Å, 2 Mg at 2.08–2.10 Å
F ×1 at 0.4849 0.8381 0.2795; neighbours 2 Mg at 1.92 Å, 2 Mn at 2.29–2.42 Å
F ×1 at 0.5279 0.1749 0.7409; neighbours 3 Mn at 1.95–2.17 Å
Volume 193.3 Å³ per formula unit, formation energy -913 kcal/mol

### LiBa5GaN3F5
Space group Pnma (No. 62), 60 atoms in the conventional cell
Cell: a = 15.312 Å, b = 5.654 Å, c = 12.155 Å
Ba ×4 at 0.9364 0.7500 0.3183; neighbours 2 N at 2.73–2.79 Å, 7 F at 2.77–2.87 Å
Ba ×4 at 0.0101 0.2500 0.1231; neighbours 4 N at 2.73–2.87 Å, 3 F at 2.82 Å
Ba ×4 at 0.8444 0.2500 0.5296; neighbours 7 F at 2.73–2.85 Å, 2 N at 2.74–2.81 Å
Ba ×4 at 0.7449 0.2500 0.2208; neighbours 3 N at 2.67–2.90 Å, 4 F at 2.72–2.80 Å
Ba ×4 at 0.6644 0.7500 0.3675; neighbours 4 N at 2.73–2.94 Å, 3 F at 2.78–3.02 Å
Li ×4 at 0.9513 0.7500 0.5955; neighbours 5 F at 1.94–2.18 Å
Ga ×4 at 0.8593 0.7500 0.0754; neighbours 3 N at 1.89–1.92 Å
N ×4 at 0.9811 0.7500 0.1011; neighbours 1 Ga at 1.89 Å, 5 Ba at 2.73–2.87 Å
N ×4 at 0.7814 0.7500 0.1978; neighbours 1 Ga at 1.91 Å, 5 Ba at 2.73–2.90 Å
N ×4 at 0.8151 0.7500 0.9272; neighbours 1 Ga at 1.92 Å, 5 Ba at 2.67–2.94 Å
F ×8 at 0.9111 0.5121 0.6986; neighbours 1 Li at 1.94 Å, 5 Ba at 2.73–2.82 Å
F ×4 at 0.0000 0.5000 0.5000; neighbours 2 Li at 1.98 Å, 4 Ba at 2.79 Å
F ×4 at 0.9060 0.2500 0.3142; neighbours 5 Ba at 2.72–2.87 Å
F ×4 at 0.6736 0.2500 0.0086; neighbours 1 Li at 2.18 Å, 5 Ba at 2.80–3.02 Å
Volume 263.1 Å³ per formula unit, formation energy -841 kcal/mol

### PbPr2Si2S8
Space group Cc (No. 9), 52 atoms in the conventional cell
Cell: a = 15.243 Å, b = 8.988 Å, c = 10.079 Å, β = 118.50 °
Pr ×4 at 0.6570 0.4028 0.2495; neighbours 8 S at 2.81–3.07 Å
Pr ×4 at 0.0011 0.4418 0.2455; neighbours 8 S at 2.78–3.18 Å
Si ×4 at 0.9108 0.7358 0.9797; neighbours 4 S at 2.11–2.14 Å
Si ×4 at 0.0891 0.2377 0.0199; neighbours 4 S at 2.11 Å
Pb ×4 at 0.3352 0.4183 0.2576; neighbours 7 S at 2.80–3.43 Å
S ×4 at 0.4302 0.4480 0.0800; neighbours 1 Si at 2.11 Å, 2 Pb at 2.80–3.10 Å, 1 Pr at 3.07 Å
S ×4 at 0.0580 0.6503 0.0560; neighbours 1 Si at 2.14 Å, 3 Pr at 2.90–3.08 Å
S ×4 at 0.8294 0.5941 0.0475; neighbours 1 Si at 2.11 Å, 2 Pr at 2.78–2.90 Å
S ×4 at 0.5869 0.5152 0.9510; neighbours 1 Si at 2.11 Å, 2 Pr at 2.81–2.85 Å, 1 Pb at 3.43 Å
S ×4 at 0.9442 0.3289 0.9324; neighbours 1 Si at 2.11 Å, 1 Pb at 2.83 Å, 2 Pr at 3.02–3.18 Å
S ×4 at 0.1654 0.3688 0.9318; neighbours 1 Si at 2.12 Å, 2 Pr at 2.86–3.02 Å, 1 Pb at 3.09 Å
S ×4 at 0.8346 0.7366 0.7398; neighbours 1 Si at 2.12 Å, 2 Pr at 2.98–3.03 Å, 1 Pb at 3.11 Å
S ×4 at 0.1580 0.2395 0.2593; neighbours 1 Si at 2.12 Å, 2 Pr at 2.95–3.03 Å, 1 Pb at 3.15 Å
Volume 303.4 Å³ per formula unit, formation energy -427 kcal/mol

### BaSrEuVO6
Space group F-43m (No. 216), 40 atoms in the conventional cell
Cell: a = 8.229 Å
Ba ×4 at 0.5000 0.5000 0.0000; neighbours 12 O at 2.92 Å
Sr ×4 at 0.5000 0.5000 0.5000; neighbours 12 O at 2.92 Å
Eu ×4 at 0.2500 0.7500 0.7500; neighbours 6 O at 2.24 Å
V ×4 at 0.2500 0.2500 0.7500; neighbours 6 O at 1.88 Å
O ×24 at 0.5219 0.7500 0.7500; neighbours 1 V at 1.88 Å, 1 Eu at 2.24 Å, 2 Sr at 2.92 Å, 2 Ba at 2.92 Å
Volume 139.3 Å³ per formula unit, formation energy -694 kcal/mol
Same arrangement of atoms: NaCaLaWO6, NaSrLaFeO6, KCaTbWO6, NaBaNdFeO6